Crystal structures (computed, ±5 kJ/mol per atom)

MgFe2Si4O12
Space group Pca2_1 (No. 29), 76 atoms in the conventional cell
Cell: a = 18.197 Å, b = 5.145 Å, c = 9.635 Å
Mg ×4 at 0.8761 0.1586 0.8402
Fe ×4 at 0.6250 0.1596 0.0377
Fe ×4 at 0.3755 0.3399 0.9725
Si ×4 at 0.7253 0.3166 0.6666
Si ×4 at 0.0289 0.4845 0.8290
Si ×4 at 0.7773 0.8239 0.3310
Si ×4 at 0.0266 0.9859 0.6648
O ×4 at 0.1861 0.6181 0.5185
O ×4 at 0.4337 0.0496 0.0169
O ×4 at 0.8174 0.8992 0.4717
O ×4 at 0.5594 0.4657 0.3609
O ×4 at 0.5617 0.0157 0.1730
O ×4 at 0.4537 0.6867 0.2024
O ×4 at 0.3140 0.6876 0.6750
O ×4 at 0.8117 0.8480 0.8551
O ×4 at 0.5707 0.4203 0.9637
O ×4 at 0.1978 0.9719 0.7103
O ×4 at 0.1999 0.4642 0.7781
O ×4 at 0.5561 0.8025 0.7785
Volume 225.5 Å³ per formula unit, formation energy -4973 kJ/mol

---

TbFe5Al7
Space group Imm2 (No. 44), 26 atoms in the conventional cell
Cell: a = 5.011 Å, b = 8.660 Å, c = 8.653 Å
Tb ×2 at 0.5000 0.0000 0.5041
Al ×2 at 0.5000 0.0000 0.1592
Al ×2 at 0.5000 0.0000 0.8397
Al ×4 at 0.0000 0.8427 0.9923
Al ×2 at 0.0000 0.0000 0.2731
Al ×4 at 0.5000 0.2897 0.0043
Fe ×8 at 0.7515 0.7502 0.2488
Fe ×2 at 0.0000 0.0000 0.7353
Volume 187.7 Å³ per formula unit, formation energy -450 kJ/mol

---

B2C3N6
Space group P1 (No. 1), 11 atoms in the conventional cell
Cell: a = 5.037 Å, b = 5.275 Å, c = 6.717 Å, α = 94.41 °, β = 91.74 °, γ = 100.35 °
B ×1 at 0.6698 0.6665 0.3213
B ×1 at 0.3303 0.3338 0.6785
C ×1 at 0.5950 0.4039 0.0000
C ×1 at 0.4161 0.0092 0.4074
C ×1 at 0.9900 0.5866 0.5926
N ×1 at 0.7050 0.4832 0.1615
N ×1 at 0.8181 0.6759 0.5077
N ×1 at 0.5094 0.2991 0.8384
N ×1 at 0.3214 0.1794 0.4930
N ×1 at 0.1595 0.5223 0.7010
N ×1 at 0.4853 0.8402 0.2986
Volume 174.9 Å³ per formula unit, formation energy -10 kJ/mol

---

Cs2WO8
Space group P2_1/c (No. 14), 44 atoms in the conventional cell
Cell: a = 7.036 Å, b = 8.860 Å, c = 13.783 Å, β = 116.79 °
Cs ×4 at 0.9898 0.9785 0.2338
Cs ×4 at 0.6561 0.8120 0.4078
W ×4 at 0.6823 0.2825 0.4151
O ×4 at 0.7040 0.1351 0.3155
O ×4 at 0.7964 0.4851 0.4235
O ×4 at 0.6352 0.4464 0.3105
O ×4 at 0.8592 0.2358 0.0722
O ×4 at 0.9162 0.2035 0.3879
O ×4 at 0.4376 0.3583 0.4324
O ×4 at 0.3765 0.2388 0.3462
O ×4 at 0.7275 0.3744 0.0252
Volume 191.7 Å³ per formula unit, formation energy -1355 kJ/mol